Isostructural CoLa3ZS7, Z = Al, Ga and In, P6_3 (No. 173) (calculated, machine-learned potential, ±0.03 eV per atom)

- CoLa3AlS7: a 10.139 Å, c 5.979 Å, formation energy -23.28 eV per formula unit
- CoLa3GaS7: a 10.146 Å, c 5.977 Å, formation energy -22.11 eV per formula unit
- CoLa3InS7: a 10.096 Å, c 6.246 Å, formation energy -21.43 eV per formula unit